# Crystal structure (calculated, ±3 kJ/mol per atom)

SrIn2S4
Space group Fddd (No. 70), 224 atoms in the conventional cell, origin choice 2
Cell: a = 12.979 Å, b = 20.778 Å, c = 20.997 Å
Sr ×8 at 0.6250 0.6250 0.6250; neighbours 8 S at 3.07–3.17 Å
Sr ×8 at 0.6250 0.1250 0.6250; neighbours 8 S at 3.07–3.18 Å
Sr ×16 at 0.6250 0.8781 0.6250; neighbours 8 S at 3.06–3.20 Å
In ×32 at 0.4096 0.9999 0.5539; neighbours 4 S at 2.41–2.49 Å
In ×32 at 0.8758 0.7493 0.5119; neighbours 4 S at 2.41–2.49 Å
S ×32 at 0.5181 0.4986 0.6628; neighbours 2 In at 2.41–2.49 Å, 2 Sr at 3.07 Å
S ×32 at 0.7438 0.0015 0.5934; neighbours 2 In at 2.41–2.49 Å, 2 Sr at 3.06 Å
S ×32 at 0.5011 0.3395 0.7497; neighbours 2 In at 2.47 Å, 2 Sr at 3.15–3.18 Å
S ×32 at 0.2486 0.0889 0.7501; neighbours 2 In at 2.48 Å, 2 Sr at 3.17–3.20 Å
Volume 176.9 Å³ per formula unit, formation energy -872 kJ/mol